Relaxed crystal structure (calculated, ±0.7 kcal/mol per atom)

### BaSm2Sc2O7
Space group P4_2/mnm (No. 136), 48 atoms in the conventional cell
Cell: a = 5.770 Å, c = 19.956 Å
Ba ×4 at 0.7394 0.2606 0.5000; neighbours 12 O at 2.72–3.39 Å
Sm ×8 at 0.7219 0.2781 0.3151; neighbours 7 O at 2.22–2.55 Å
Sc ×8 at 0.7417 0.2583 0.1033; neighbours 6 O at 2.05–2.24 Å
O ×4 at 0.7854 0.7854 0.5000; neighbours 2 Sc at 2.07 Å, 4 Ba at 2.76–3.04 Å
O ×8 at 0.8184 0.1816 0.2113; neighbours 3 Sm at 2.22–2.40 Å, 1 Sc at 2.24 Å
O ×8 at 0.5000 0.0000 0.3848; neighbours 2 Sc at 2.06 Å, 2 Sm at 2.48 Å, 2 Ba at 3.08 Å
O ×4 at 0.0000 0.0000 0.3679; neighbours 2 Sc at 2.05 Å, 2 Sm at 2.50 Å, 2 Ba at 3.39 Å
O ×4 at 0.0000 0.0000 0.0950; neighbours 2 Sc at 2.11 Å, 2 Sm at 2.55 Å, 2 Ba at 2.72 Å
Volume 166.1 Å³ per formula unit, formation energy -1044 kcal/mol
Same arrangement of atoms: BaPr2Sc2O7, BaPr2In2O7, BaNd2In2O7, BaLa2In2O7

---

Relaxed crystal structure (±0.03 eV/atom)

Ba2ScTaO6
Space group Fm-3m (No. 225), 40 atoms in the conventional cell
Cell: a = 8.198 Å
Ba ×8 at 0.7500 0.2500 0.2500; neighbours 12 O at 2.90 Å
Sc ×4 at 0.0000 0.5000 0.5000; neighbours 6 O at 2.11 Å
Ta ×4 at 0.5000 0.0000 0.0000; neighbours 6 O at 1.99 Å
O ×24 at 0.7430 0.0000 0.0000; neighbours 1 Ta at 1.99 Å, 1 Sc at 2.11 Å, 4 Ba at 2.90 Å
Volume 137.7 Å³ per formula unit, formation energy -3.582 eV/atom